Crystal structures (computed, ±0.03 eV per atom)

### HfTe5
Space group Cmcm (No. 63), 24 atoms in the conventional cell
Cell: a = 3.939 Å, b = 14.445 Å, c = 13.702 Å
Hf ×4 at 0.5000 0.1855 0.2500; neighbours 8 Te at 2.93–2.95 Å, 2 Hf at 3.94 Å
Te ×8 at 0.0000 0.2097 0.9352; neighbours 4 Te at 2.90–3.28 Å, 1 Hf at 2.95 Å
Te ×4 at 0.5000 0.1627 0.7500; neighbours 2 Hf at 2.95 Å, 4 Te at 3.28 Å
Te ×8 at 0.5000 0.4309 0.8502; neighbours 1 Te at 2.75 Å, 2 Hf at 2.93 Å
Volume 194.9 Å³ per formula unit, formation energy -3.15 eV per formula unit

### Cs2PbBr6
Space group Fm-3m (No. 225), 36 atoms in the conventional cell
Cell: a = 10.764 Å
Cs ×8 at 0.2500 0.7500 0.2500; neighbours 12 Br at 3.81 Å
Pb ×4 at 0.5000 0.0000 0.0000; neighbours 6 Br at 2.67 Å
Br ×24 at 0.7483 0.0000 0.0000; neighbours 1 Pb at 2.67 Å, 4 Cs at 3.81 Å
Volume 311.8 Å³ per formula unit, formation energy -11.39 eV per formula unit
Same arrangement of atoms: K2TeCl6, K2TeBr6, Cs2TeI6, Cs2SbBr6

### NaAg3S2
Space group Fd-3m (No. 227), 96 atoms in the conventional cell, origin choice 2
Cell: a = 12.251 Å
Na ×16 at 0.7500 0.2500 0.5000; neighbours 6 S at 2.89 Å
Ag ×48 at 0.2984 0.1250 0.6250; neighbours 2 S at 2.46 Å
S ×32 at 0.5151 0.0151 0.7349; neighbours 3 Ag at 2.46 Å, 3 Na at 2.89 Å
Volume 114.9 Å³ per formula unit, formation energy -2.68 eV per formula unit